Crystal structures (calculated, machine-learned potential, ±5 kJ/mol per atom)

### Li2CrSiO4
Space group P2_1/c (No. 14), 32 atoms in the conventional cell
Cell: a = 7.061 Å, b = 4.431 Å, c = 10.575 Å, β = 91.16 °
Li ×4; neighbours 4 O at 1.90–1.95 Å
Li ×4; neighbours 3 O at 1.87–1.94 Å
Cr ×4; neighbours 5 O at 1.97–2.37 Å
Si ×4; neighbours 4 O at 1.59–1.68 Å
O ×4; neighbours 1 Si at 1.59 Å, 3 Li at 1.87–1.92 Å
O ×4; neighbours 1 Si at 1.64 Å, 2 Li at 1.91 Å, 1 Cr at 1.97 Å
O ×4; neighbours 1 Si at 1.64 Å, 2 Li at 1.94 Å, 1 Cr at 2.03 Å
O ×4; neighbours 1 Si at 1.68 Å, 3 Cr at 2.13–2.37 Å
Volume 82.7 Å³ per formula unit, formation energy -1928 kJ/mol

### Mg2Si3
Space group P1 (No. 1), 20 atoms in the conventional cell
Cell: a = 4.395 Å, b = 5.512 Å, c = 15.942 Å, α = 89.92 °, β = 89.98 °, γ = 66.72 °
Mg ×1; neighbours 6 Si at 2.83–3.04 Å, 5 Mg at 2.94–3.41 Å
Mg ×1; neighbours 6 Si at 2.83–3.04 Å, 5 Mg at 2.95–3.39 Å
Mg ×1; neighbours 8 Si at 2.77–3.04 Å, 4 Mg at 3.35–3.39 Å
Mg ×1; neighbours 9 Si at 2.64–3.13 Å, 4 Mg at 3.16–3.39 Å
Mg ×1; neighbours 5 Si at 2.67–3.01 Å, 5 Mg at 2.95–3.36 Å
Mg ×1; neighbours 5 Si at 2.68–3.00 Å, 5 Mg at 2.94–3.36 Å
Mg ×1; neighbours 8 Si at 2.77–3.04 Å, 4 Mg at 3.35–3.39 Å
Mg ×1; neighbours 9 Si at 2.64–3.13 Å, 4 Mg at 3.15–3.41 Å
Si ×1; neighbours 3 Si at 2.39–2.47 Å, 4 Mg at 2.64–2.96 Å
Si ×1; neighbours 3 Si at 2.45–2.50 Å, 6 Mg at 2.77–3.13 Å
Si ×1; neighbours 4 Si at 2.42–2.47 Å, 3 Mg at 3.02–3.04 Å
Si ×1; neighbours 4 Si at 2.42–2.51 Å, 4 Mg at 2.92–3.09 Å
Si ×1; neighbours 2 Si at 2.39–2.43 Å, 6 Mg at 2.83–3.01 Å
Si ×1; neighbours 2 Si at 2.45–2.51 Å, 5 Mg at 2.69–2.92 Å
Si ×1; neighbours 3 Si at 2.39–2.46 Å, 4 Mg at 2.64–2.96 Å
Si ×1; neighbours 4 Si at 2.43–2.51 Å, 4 Mg at 2.91–3.09 Å
Si ×1; neighbours 4 Si at 2.43–2.46 Å, 3 Mg at 3.02–3.04 Å
Si ×1; neighbours 3 Si at 2.45–2.50 Å, 6 Mg at 2.77–3.13 Å
Si ×1; neighbours 2 Si at 2.39–2.43 Å, 6 Mg at 2.83–3.00 Å
Si ×1; neighbours 2 Si at 2.45–2.51 Å, 5 Mg at 2.69–2.94 Å
Volume 88.7 Å³ per formula unit, formation energy 59 kJ/mol

### SnIBr
Space group Pnma (No. 62), 12 atoms in the conventional cell
Cell: a = 8.714 Å, b = 4.354 Å, c = 10.446 Å
Sn ×4; neighbours 4 Br at 2.75–3.51 Å, 4 I at 3.05–3.83 Å
I ×4; neighbours 4 Sn at 3.05–3.83 Å
Br ×4; neighbours 4 Sn at 2.75–3.51 Å
Volume 99.1 Å³ per formula unit, formation energy -200 kJ/mol

### Cd2Tc2O7
Space group Fd-3m (No. 227), 88 atoms in the conventional cell
Cell: a = 10.133 Å
Cd ×16; neighbours 8 O at 2.19–2.56 Å
Tc ×16; neighbours 6 O at 1.92 Å
O ×48; neighbours 2 Tc at 1.92 Å, 2 Cd at 2.56 Å
O ×8; neighbours 4 Cd at 2.19 Å
Volume 130.1 Å³ per formula unit, formation energy -1497 kJ/mol